ZnO2 polymorphs (computed, from a machine-learned potential, ±1.9 kJ/mol)

A) P-3m1, 32.1 Å³ per formula unit, relative energy 226.0 kJ/mol; a = 3.157 Å, c = 3.714 Å
   Zn: 6 O at 2.04 Å
   O: 3 Zn at 2.04 Å

B) Pa-3, 28.7 Å³ per formula unit, relative energy 0.0 kJ/mol; a = 4.862 Å
   Zn: 6 O at 2.09 Å
   O: 1 O at 1.48 Å, 3 Zn at 2.09 Å

C) P1, 35.1 Å³ per formula unit, relative energy 43.5 kJ/mol; a = 3.253 Å, b = 5.381 Å, c = 8.332 Å, α = 75.1 °, β = 85.3 °, γ = 86.0 °
   Zn: 3 to 4 O at 1.85–2.11 Å
   O: 0 to 2 O at 1.21–1.46 Å, 0 to 4 Zn at 1.85–2.11 Å

D) Pnma, 29.7 Å³ per formula unit, relative energy 17.0 kJ/mol; a = 9.804 Å, b = 3.145 Å, c = 3.857 Å
   Zn: 6 O at 2.07–2.12 Å
   O: 1 O at 1.47 Å, 3 Zn at 2.07–2.12 Å

Solid-state reactions, energies at 0 K

3 ZnO + 2 LuI3 → 3 ZnI2 + Lu2O3
Formation energies (kJ/mol): ZnO -352; LuI3 -558; ZnI2 -217; Lu2O3 -1917.
ΔE = 3×(-217) + 1×(-1917) − 3×(-352) − 2×(-558) = -396 ± 20 kJ/mol

3 SrSe + 2 AlF3 → 3 SrF2 + Al2Se3
Formation energies (kJ/mol): SrSe -459.49; AlF3 -1515.07; SrF2 -1231.87; Al2Se3 -508.47.
ΔE = 3×(-1231.87) + 1×(-508.47) − 3×(-459.49) − 2×(-1515.07) ≈ 205 ± 40 kJ/mol

3 Cs2Te + Y2S3 → 3 Cs2S + Y2Te3
Formation energies (kJ/mol): Cs2Te -354.6; Y2S3 -1175.5; Cs2S -361.1; Y2Te3 -811.8.
ΔE = 3×(-361.1) + 1×(-811.8) − 3×(-354.6) − 1×(-1175.5) ≈ 344 ± 40 kJ/mol

MgSe + SrCl2 → MgCl2 + SrSe
Formation energies (kJ/mol): MgSe -294; SrCl2 -837; MgCl2 -644; SrSe -459.
ΔE = 1×(-644) + 1×(-459) − 1×(-294) − 1×(-837) = 28 ± 14 kJ/mol